Relaxed crystal structure (computed, from a machine-learned potential, ±0.05 eV per atom)

### GdFe10Mo2N
Space group Immm (No. 71), 28 atoms in the conventional cell
Cell: a = 4.810 Å, b = 8.621 Å, c = 8.677 Å
Gd ×2 at 0.5000 0.0000 0.5000
Fe ×4 at 0.5000 0.5000 0.2205
Fe ×4 at 0.0000 0.7775 0.5000
Fe ×8 at 0.2500 0.7500 0.2500
Fe ×4 at 0.0000 0.5000 0.6402
Mo ×4 at 0.5000 0.3611 0.5000
N ×2 at 0.0000 0.0000 0.5000
Volume 179.9 Å³ per formula unit, formation energy -1.14 eV per formula unit